## Polymorphs of YClO (calculated, from a machine-learned potential, ±7 meV/atom)

a) P4/nmm, 49.5 Å³ per formula unit, energy above the lowest 13 meV/atom; a = 3.878 Å, c = 6.581 Å; origin choice 2
   Y (0.250, 0.250, 0.168): 4 O at 2.23 Å, 6 Cl at 3.02–3.56 Å
   Cl (0.250, 0.250, 0.627): 6 Y at 3.02–3.56 Å
   O (0.750, 0.250, 0.000): 4 Y at 2.23 Å
b) R-3m, 57.4 Å³ per formula unit, energy above the lowest 0 meV/atom; a = 3.776 Å, c = 27.895 Å
   Y (0.667, 0.333, 0.051): 4 O at 2.26 Å, 3 Cl at 2.78 Å
   Cl (0.667, 0.333, 0.221): 3 Y at 2.78 Å
   O (0.333, 0.667, 0.030): 4 Y at 2.26 Å
c) Pmn2_1, 54.3 Å³ per formula unit, energy above the lowest 197 meV/atom; a = 3.676 Å, b = 5.961 Å, c = 4.954 Å
   Y (0.000, 0.311, 0.386): 3 O at 2.17–2.20 Å, 4 Cl at 2.88 Å
   Cl (0.000, 0.062, 0.887): 4 Y at 2.88 Å
   O (0.500, 0.452, 0.227): 3 Y at 2.17–2.20 Å

---

## Polymorphs of YCoC

1) P4_2/mmc, 45.4 Å³ per formula unit, energy above the lowest 0 meV/atom; a = 3.636 Å, c = 6.871 Å
   Y (0.000, 0.000, 0.750): 4 C at 2.50 Å, 8 Co at 3.09 Å, 6 Y at 3.44–3.64 Å
   Co (0.500, 0.500, 0.000): 2 C at 1.82 Å, 8 Y at 3.09 Å, 2 Co at 3.44 Å
   C (0.500, 0.000, 0.500): 2 Co at 1.82 Å, 4 Y at 2.50 Å
2) P4/mmm, 45.6 Å³ per formula unit, energy above the lowest 45 meV/atom; a = 3.535 Å, c = 3.646 Å
   Y (0.000, 0.000, 0.000): 4 C at 2.50 Å, 8 Co at 3.09 Å, 6 Y at 3.54–3.65 Å
   Co (0.500, 0.500, 0.500): 2 C at 1.82 Å, 8 Y at 3.09 Å
   C (0.500, 0.500, 0.000): 2 Co at 1.82 Å, 4 Y at 2.50 Å

---

## Polymorphs of YCr2O4 (±5 kJ/mol)

1) C2/c, 78.1 Å³ per formula unit, energy above the lowest 0.0 kJ/mol; a = 6.710 Å, b = 9.870 Å, c = 5.776 Å, β = 125.3 °
   Y (0.500, 0.119, 0.750): 8 O at 2.19–2.65 Å
   Cr (0.750, 0.250, 0.500): 6 O at 1.97–2.07 Å
   Cr (0.500, 0.500, 0.000): 6 O at 2.01–2.42 Å
   O (0.758, 0.455, 0.437): 3 Cr at 2.01–2.12 Å, 2 Y at 2.26–2.52 Å
   O (0.915, 0.240, 0.913): 3 Cr at 1.97–2.42 Å, 2 Y at 2.19–2.65 Å
2) I4_1/a, 78.6 Å³ per formula unit, energy above the lowest 79.4 kJ/mol; a = 5.666 Å, c = 9.795 Å; origin choice 2
   Y (0.000, 0.250, 0.625): 8 O at 2.37–2.38 Å
   Cr (0.000, 0.500, 0.000): 4 O at 1.92–1.95 Å
   O (0.701, 0.104, 0.071): 2 Cr at 1.92–1.95 Å, 2 Y at 2.37–2.38 Å

---

## Polymorphs of YCr2S4 (±1.1 kcal/mol)

1) I4_1/amd, 146.2 Å³ per formula unit, energy above the lowest 27.9 kcal/mol
   Y: 4 S at 2.57 Å
   Cr: 6 S at 2.47 Å
   S: 3 Cr at 2.47 Å, 1 Y at 2.57 Å
2) C2/c, 141.8 Å³ per formula unit, energy above the lowest 0.0 kcal/mol
   Y: 6 S at 2.66–2.71 Å
   Cr: 6 S at 2.44 Å
   Cr: 6 S at 2.42–2.80 Å
   S: 3 Cr at 2.42–2.46 Å, 1 Y at 2.66 Å
   S: 3 Cr at 2.45–2.80 Å, 2 Y at 2.68–2.71 Å

---

## Polymorphs of YCr3O9 (±7 meV/atom)

a) Pm, 151.5 Å³ per formula unit, relative energy 117 meV/atom
   Y: 12 O at 2.38–2.90 Å
   Cr: 6 O at 1.63–2.12 Å
   O: 2 Cr at 1.63–2.12 Å, 0 to 4 Y at 2.38–2.90 Å
b) P1, 170.3 Å³ per formula unit, relative energy 0 meV/atom
   Y: 8 O at 2.21–2.44 Å
   Cr: 4 to 6 O at 1.57–2.54 Å
   O: 1 to 2 Cr at 1.57–2.54 Å, 0 to 1 Y at 2.21–2.44 Å

---

## Polymorphs of YCrW2O8 (±8 kJ/mol)

1) P1, 142.1 Å³ per formula unit, relative energy 39.7 kJ/mol; a = 4.999 Å, b = 5.543 Å, c = 6.174 Å, α = 116.6 °, β = 106.7 °, γ = 94.8 °
   Y: 8 O at 2.21–2.62 Å
   Cr: 4 O at 2.04–2.10 Å
   W: 6 O at 1.79–2.19 Å
   O: 1 to 2 W at 1.79–2.19 Å, 1 Y at 2.21–2.62 Å, 0 to 1 Cr at 2.04–2.10 Å

2) Pc, 143.3 Å³ per formula unit, relative energy 0.0 kJ/mol; a = 5.101 Å, b = 5.664 Å, c = 10.787 Å, β = 113.1 °
   Y: 8 O at 2.19–3.15 Å
   Cr: 6 O at 2.02–2.54 Å
   W: 6 O at 1.80–2.19 Å
   O: 1 to 2 W at 1.80–2.19 Å, 0 to 1 Cr at 2.02–2.54 Å, 1 Y at 2.19–3.15 Å